# Solid-state reactions, energies at 0 K (calculated, machine-learned potential)

3 Li2S + Ca3N2 ⟶ 2 Li3N + 3 CaS
Formation energies (kcal/mol): Li2S -106.9; Ca3N2 -97.2; Li3N -40.1; CaS -113.6.
ΔE = 2×(-40.1) + 3×(-113.6) − 3×(-106.9) − 1×(-97.2) ≈ -3 ± 11 kcal/mol

NdN + GdCl3 ⟶ NdCl3 + GdN
Formation energies (kcal/mol): NdN -73; GdCl3 -243; NdCl3 -248; GdN -81.
ΔE = 1×(-248) + 1×(-81) − 1×(-73) − 1×(-243) = -13 ± 5 kcal/mol

K3N + LaF3 ⟶ 3 KF + LaN
Formation energies (kcal/mol): K3N 44; LaF3 -412; KF -136; LaN -65.
ΔE = 3×(-136) + 1×(-65) − 1×(44) − 1×(-412) = -105 ± 6 kcal/mol

3 BeBr2 + Gd2O3 ⟶ 3 BeO + 2 GdBr3
Formation energies (kcal/mol): BeBr2 -84.7; Gd2O3 -439.6; BeO -146.0; GdBr3 -193.8.
ΔE = 3×(-146.0) + 2×(-193.8) − 3×(-84.7) − 1×(-439.6) ≈ -132 ± 5 kcal/mol

3 ZnTe + Y2O3 ⟶ 3 ZnO + Y2Te3
Formation energies (kcal/mol): ZnTe -28.0; Y2O3 -459.8; ZnO -84.2; Y2Te3 -194.0.
ΔE = 3×(-84.2) + 1×(-194.0) − 3×(-28.0) − 1×(-459.8) ≈ 97 ± 8 kcal/mol

3 Ag2Se + Gd2O3 ⟶ 3 Ag2O + Gd2Se3
Formation energies (kcal/mol): Ag2Se -9.9; Gd2O3 -439.6; Ag2O -8.3; Gd2Se3 -249.6.
ΔE = 3×(-8.3) + 1×(-249.6) − 3×(-9.9) − 1×(-439.6) ≈ 195 ± 10 kcal/mol

2 AgI + BeS -> Ag2S + BeI2   1.48 ± 0.14 eV
ZnSe + CdS -> ZnS + CdSe   -0.15 ± 0.12 eV
2 Na3N + 3 ZnCl2 -> 6 NaCl + Zn3N2   -14.49 ± 0.6 eV
Ca3N2 + 3 CdBr2 -> 3 CaBr2 + Cd3N2   -4.81 ± 0.5 eV
Al2S3 + Y2Se3 -> Al2Se3 + Y2S3   0.14 ± 0.3 eV
YCl3 + GdN -> YN + GdCl3   -0.34 ± 0.2 eV
2 Cs2S + ZrI4 -> 4 CsI + ZrS2   -7.01 ± 0.3 eV
3 CdS + 2 ScCl3 -> 3 CdCl2 + Sc2S3   1.18 ± 0.3 eV

3 Ag2S + La2Se3 -> 3 Ag2Se + La2S3
Formation energies (kcal/mol): Ag2S -7; La2Se3 -266; Ag2Se -10; La2S3 -287.
ΔE = 3×(-10) + 1×(-287) − 3×(-7) − 1×(-266) = -30 ± 10 kcal/mol

SrSe + CdBr2 -> SrBr2 + CdSe
Formation energies (kcal/mol): SrSe -110; CdBr2 -73; SrBr2 -170; CdSe -35.
ΔE = 1×(-170) + 1×(-35) − 1×(-110) − 1×(-73) = -22 ± 3 kcal/mol

Rb2Te + CdCl2 -> 2 RbCl + CdTe
Formation energies (kcal/mol): Rb2Te -81; CdCl2 -94; RbCl -104; CdTe -25.
ΔE = 2×(-104) + 1×(-25) − 1×(-81) − 1×(-94) = -58 ± 4 kcal/mol

BaSe + CdBr2 → BaBr2 + CdSe   -1.30 ± 0.15 eV
4 AgI + ZrBr4 → 4 AgBr + ZrI4   0.75 ± 0.09 eV